# Coordination of Nd by S alone, 239 crystal sites (calculated)

neighbours  share
8           69%
6           11%
9           10%
7           10%


# Coordination of Ni by F alone, 268 crystal sites

| neighbours | share |
| --- | --- |
| 4 | 3% |
| 6 | 96% |
| other | 1% |


# Coordination of Ni by S alone, 306 crystal sites

6: share 52%. 4: share 31%. 5: share 8%. 2: share 6%. other: share 3%.


# Coordination of Np by F alone, 27 crystal sites

neighbours,share
6,7%
8,26%
9,63%
11,4%